Solid-state reactions, energies at 0 K (computed, from a machine-learned potential)

3 Cs2O + Y2Te3 → 3 Cs2Te + Y2O3
Formation energies (kcal/mol): Cs2O -81.1; Y2Te3 -194.0; Cs2Te -84.7; Y2O3 -459.8.
ΔE = 3×(-84.7) + 1×(-459.8) − 3×(-81.1) − 1×(-194.0) ≈ -277 ± 10 kcal/mol

3 AgCl + LaN → Ag3N + LaCl3
Formation energies (kcal/mol): AgCl -30.5; LaN -65.1; Ag3N 76.2; LaCl3 -257.1.
ΔE = 1×(76.2) + 1×(-257.1) − 3×(-30.5) − 1×(-65.1) ≈ -24 ± 6 kcal/mol

* * *

3 CaO + Lu2Se3 -> 3 CaSe + Lu2O3   -329 ± 30 kJ/mol
2 Ag2Se + ZrF4 -> 4 AgF + ZrSe2   745 ± 30 kJ/mol
3 BeI2 + Y2O3 -> 3 BeO + 2 YI3   -541 ± 20 kJ/mol
3 K2O + 2 GaBr3 -> 6 KBr + Ga2O3   -1623 ± 30 kJ/mol

* * *

3 Cs2Te + Ga2O3 -> 3 Cs2O + Ga2Te3   9.82 ± 0.4 eV
ZnI2 + CdSe -> ZnSe + CdI2   -0.22 ± 0.15 eV
CaSe + CdF2 -> CaF2 + CdSe   -2.34 ± 0.15 eV
2 Ga2S3 + 3 HfBr4 -> 4 GaBr3 + 3 HfS2   -0.79 ± 0.6 eV

* * *

12 NaI + Hf3N4 = 4 Na3N + 3 HfI4
Formation energies (kJ/mol): NaI −289.91; Hf3N4 −1191.00; Na3N 78.94; HfI4 −496.26.
ΔE = 4×(78.94) + 3×(−496.26) − 12×(−289.91) − 1×(−1191.00) ≈ 3497 ± 100 kJ/mol

2 GaCl3 + Lu2Se3 = Ga2Se3 + 2 LuCl3
Formation energies (kJ/mol): GaCl3 −522.1; Lu2Se3 −1022.5; Ga2Se3 −358.1; LuCl3 −953.2.
ΔE = 1×(−358.1) + 2×(−953.2) − 2×(−522.1) − 1×(−1022.5) ≈ −198 ± 40 kJ/mol

Na2O + CaSe = Na2Se + CaO
Formation energies (kJ/mol): Na2O −414.0; CaSe −446.6; Na2Se −367.1; CaO −635.3.
ΔE = 1×(−367.1) + 1×(−635.3) − 1×(−414.0) − 1×(−446.6) ≈ −142 ± 14 kJ/mol

Rb2Te + SrBr2 = 2 RbBr + SrTe
Formation energies (kJ/mol): Rb2Te −340; SrBr2 −710; RbBr −389; SrTe −390.
ΔE = 2×(−389) + 1×(−390) − 1×(−340) − 1×(−710) = −118 ± 17 kJ/mol

* * *

CaTe + SrSe → CaSe + SrTe   -12 ± 12 kJ/mol
3 Rb2O + 2 ScBr3 → 6 RbBr + Sc2O3   -1860 ± 30 kJ/mol
2 MgCl2 + ZrTe2 → 2 MgTe + ZrCl4   181 ± 30 kJ/mol

* * *

Li2Se + 2 KI → 2 LiI + K2Se
Formation energies (kJ/mol): Li2Se -420.7; KI -328.7; LiI -272.1; K2Se -370.7.
ΔE = 2×(-272.1) + 1×(-370.7) − 1×(-420.7) − 2×(-328.7) ≈ 163 ± 20 kJ/mol

6 BeCl2 + Hf3N4 → 2 Be3N2 + 3 HfCl4
Formation energies (kJ/mol): BeCl2 -500.83; Hf3N4 -1191.00; Be3N2 -600.99; HfCl4 -1003.13.
ΔE = 2×(-600.99) + 3×(-1003.13) − 6×(-500.83) − 1×(-1191.00) ≈ -15 ± 80 kJ/mol

Ca3N2 + Al2Te3 → 3 CaTe + 2 AlN
Formation energies (kJ/mol): Ca3N2 -406.8; Al2Te3 -272.8; CaTe -365.5; AlN -314.6.
ΔE = 3×(-365.5) + 2×(-314.6) − 1×(-406.8) − 1×(-272.8) ≈ -1046 ± 30 kJ/mol

3 Cs2Se + 2 AlCl3 → 6 CsCl + Al2Se3
Formation energies (kJ/mol): Cs2Se -373.9; AlCl3 -710.7; CsCl -443.9; Al2Se3 -508.5.
ΔE = 6×(-443.9) + 1×(-508.5) − 3×(-373.9) − 2×(-710.7) ≈ -629 ± 50 kJ/mol